## Relaxed crystal structures (calculated, ±0.03 eV/atom)

### LiCoC2O6
Space group C2/m (No. 12), 20 atoms in the conventional cell
Cell: a = 8.055 Å, b = 4.924 Å, c = 5.937 Å, β = 114.03 °
Li ×2; neighbours 4 O at 2.01 Å
Co ×2; neighbours 6 O at 1.89–2.02 Å
C ×4; neighbours 3 O at 1.26–1.29 Å
O ×8; neighbours 1 C at 1.29 Å, 1 Li at 2.01 Å, 1 Co at 2.02 Å
O ×4; neighbours 1 C at 1.26 Å, 1 Co at 1.89 Å
Volume 107.5 Å³ per formula unit, formation energy -1.459 eV/atom

### Li3Co2C4O12
Space group P1 (No. 1), 21 atoms in the conventional cell
Cell: a = 5.262 Å, b = 6.103 Å, c = 8.347 Å, α = 84.17 °, β = 72.66 °, γ = 65.35 °
Li ×1; neighbours 4 O at 1.87–2.00 Å
Li ×1; neighbours 4 O at 1.91–2.06 Å
Li ×1; neighbours 5 O at 1.95–2.21 Å
Co ×1; neighbours 6 O at 2.03–2.22 Å
Co ×1; neighbours 6 O at 1.93–2.21 Å
C ×1; neighbours 3 O at 1.27–1.29 Å
C ×1; neighbours 3 O at 1.26–1.31 Å
C ×1; neighbours 3 O at 1.27–1.30 Å
C ×1; neighbours 3 O at 1.26–1.30 Å
O ×1; neighbours 1 C at 1.27 Å, 1 Li at 1.95 Å, 1 Co at 2.03 Å
O ×1; neighbours 1 C at 1.26 Å, 1 Li at 1.87 Å, 1 Co at 2.18 Å
O ×1; neighbours 1 C at 1.28 Å, 1 Li at 1.87 Å, 1 Co at 2.06 Å
O ×1; neighbours 1 C at 1.29 Å, 1 Co at 1.99 Å
O ×1; neighbours 1 C at 1.29 Å, 1 Li at 2.00 Å, 1 Co at 2.05 Å
O ×1; neighbours 1 C at 1.31 Å, 1 Co at 1.93 Å, 1 Li at 1.95 Å
O ×1; neighbours 1 C at 1.30 Å, 1 Co at 1.96 Å, 1 Li at 1.98 Å
O ×1; neighbours 1 C at 1.29 Å, 1 Co at 1.99 Å, 1 Li at 2.21 Å
O ×1; neighbours 1 C at 1.30 Å, 2 Li at 2.04 Å, 1 Co at 2.21 Å
O ×1; neighbours 1 C at 1.27 Å, 1 Li at 1.91 Å, 1 Co at 2.11 Å
O ×1; neighbours 1 C at 1.28 Å, 2 Li at 1.92–2.18 Å, 1 Co at 2.22 Å
O ×1; neighbours 1 C at 1.26 Å, 1 Co at 2.03 Å, 1 Li at 2.12 Å
Volume 232.4 Å³ per formula unit, formation energy -1.646 eV/atom

### LiCo2C4O12
Space group P1 (No. 1), 19 atoms in the conventional cell
Cell: a = 5.066 Å, b = 6.585 Å, c = 7.160 Å, α = 90.13 °, β = 92.53 °, γ = 109.78 °
Li ×1; neighbours 4 O at 1.91–2.11 Å
Co ×1; neighbours 6 O at 1.88–1.95 Å, 1 C at 2.24 Å
Co ×1; neighbours 6 O at 1.79–1.91 Å
C ×1; neighbours 3 O at 1.26–1.31 Å, 1 Co at 2.24 Å
C ×1; neighbours 3 O at 1.24–1.32 Å
C ×1; neighbours 3 O at 1.24–1.32 Å
C ×1; neighbours 3 O at 1.26–1.30 Å
O ×1; neighbours 1 C at 1.26 Å, 1 Co at 1.91 Å
O ×1; neighbours 1 C at 1.31 Å, 1 Co at 1.79 Å
O ×1; neighbours 1 C at 1.29 Å, 1 Co at 1.91 Å
O ×1; neighbours 1 C at 1.28 Å, 1 Co at 1.90 Å
O ×1; neighbours 1 C at 1.24 Å, 1 Co at 1.88 Å
O ×1; neighbours 1 C at 1.32 Å, 1 Co at 1.88 Å, 1 Li at 2.11 Å
O ×1; neighbours 1 C at 1.32 Å, 1 Co at 1.88 Å, 1 Li at 1.99 Å
O ×1; neighbours 1 C at 1.24 Å, 1 Co at 1.89 Å
O ×1; neighbours 1 C at 1.29 Å, 1 Li at 1.91 Å, 1 Co at 1.95 Å
O ×1; neighbours 1 C at 1.29 Å, 1 Co at 1.91 Å
O ×1; neighbours 1 C at 1.30 Å, 1 Co at 1.89 Å, 1 Li at 1.96 Å
O ×1; neighbours 1 C at 1.26 Å, 1 Co at 1.93 Å
Volume 224.5 Å³ per formula unit, formation energy -1.326 eV/atom

### Li2CoC2O6
Space group P2_1 (No. 4), 44 atoms in the conventional cell
Cell: a = 7.022 Å, b = 9.575 Å, c = 7.965 Å, β = 108.35 °
Li ×2; neighbours 4 O at 1.88–2.03 Å
Li ×2; neighbours 4 O at 1.98–2.08 Å
Li ×2; neighbours 4 O at 1.89–2.48 Å
Li ×2; neighbours 4 O at 1.91–2.11 Å
Co ×2; neighbours 6 O at 2.04–2.23 Å
Co ×2; neighbours 5 O at 1.97–2.13 Å
C ×2; neighbours 3 O at 1.28 Å
C ×2; neighbours 3 O at 1.26–1.31 Å
C ×2; neighbours 3 O at 1.26–1.30 Å
C ×2; neighbours 3 O at 1.27–1.29 Å
O ×2; neighbours 1 C at 1.28 Å, 1 Li at 1.91 Å, 1 Co at 1.97 Å
O ×2; neighbours 1 C at 1.28 Å, 1 Li at 1.96 Å, 1 Co at 2.08 Å
O ×2; neighbours 1 C at 1.29 Å, 1 Li at 1.92 Å, 1 Co at 2.01 Å
O ×2; neighbours 1 C at 1.28 Å, 1 Li at 1.98 Å, 1 Co at 2.11 Å
O ×2; neighbours 1 C at 1.31 Å, 1 Co at 2.01 Å, 2 Li at 2.08–2.48 Å
O ×2; neighbours 1 C at 1.26 Å, 2 Li at 1.89–2.02 Å
O ×2; neighbours 1 C at 1.29 Å, 2 Co at 2.02–2.23 Å
O ×2; neighbours 1 C at 1.26 Å, 2 Li at 1.88–1.95 Å
O ×2; neighbours 1 C at 1.30 Å, 1 Li at 1.93 Å, 1 Co at 2.04 Å
O ×2; neighbours 1 C at 1.29 Å, 2 Li at 2.00–2.03 Å, 1 Co at 2.05 Å
O ×2; neighbours 1 C at 1.27 Å, 1 Li at 1.94 Å, 1 Co at 2.04 Å
O ×2; neighbours 1 C at 1.28 Å, 2 Li at 2.01–2.11 Å, 1 Co at 2.13 Å
Volume 127.1 Å³ per formula unit, formation energy -1.756 eV/atom

### Li3CoCPO7
Space group P2_1/m (No. 11), 26 atoms in the conventional cell
Cell: a = 4.899 Å, b = 6.329 Å, c = 8.354 Å, β = 96.15 °
Li ×2; neighbours 4 O at 1.87–2.08 Å
Li ×4; neighbours 5 O at 2.10–2.17 Å
Co ×2; neighbours 6 O at 2.00–2.24 Å
P ×2; neighbours 4 O at 1.52–1.54 Å
C ×2; neighbours 3 O at 1.27–1.30 Å
O ×2; neighbours 1 C at 1.30 Å, 1 Co at 2.13 Å, 2 Li at 2.16 Å
O ×2; neighbours 1 C at 1.27 Å, 1 Li at 1.87 Å, 1 Co at 2.24 Å
O ×2; neighbours 1 P at 1.52 Å, 1 Co at 2.08 Å, 2 Li at 2.14 Å
O ×2; neighbours 1 P at 1.54 Å, 1 Co at 2.10 Å, 2 Li at 2.17 Å
O ×2; neighbours 1 C at 1.28 Å, 3 Li at 1.96–2.10 Å
O ×4; neighbours 1 P at 1.54 Å, 1 Co at 2.00 Å, 2 Li at 2.08–2.10 Å
Volume 128.8 Å³ per formula unit, formation energy -2.198 eV/atom

### Li3CoCPO7
Space group P2_1/c (No. 14), 52 atoms in the conventional cell
Cell: a = 9.397 Å, b = 6.397 Å, c = 9.339 Å, β = 116.11 °
Li ×4; neighbours 4 O at 1.88–2.27 Å
Li ×4; neighbours 5 O at 1.95–2.46 Å
Li ×4; neighbours 5 O at 1.98–2.16 Å
Co ×4; neighbours 6 O at 2.07–2.24 Å
P ×4; neighbours 4 O at 1.52–1.55 Å
C ×4; neighbours 3 O at 1.27–1.30 Å
O ×4; neighbours 1 C at 1.28 Å, 1 Li at 1.88 Å, 1 Co at 2.24 Å
O ×4; neighbours 1 C at 1.30 Å, 1 Li at 1.93 Å, 1 Co at 2.07 Å
O ×4; neighbours 1 C at 1.27 Å, 2 Li at 2.05–2.24 Å, 1 Co at 2.14 Å
O ×4; neighbours 1 P at 1.54 Å, 1 Co at 2.08 Å, 3 Li at 2.16–2.46 Å
O ×4; neighbours 1 P at 1.52 Å, 3 Li at 1.95–2.02 Å
O ×4; neighbours 1 P at 1.53 Å, 2 Li at 1.98–2.03 Å, 1 Co at 2.07 Å
O ×4; neighbours 1 P at 1.55 Å, 2 Li at 2.00–2.16 Å, 1 Co at 2.16 Å
Volume 126.0 Å³ per formula unit, formation energy -2.176 eV/atom


## Relaxed crystal structures (±1.2 kcal/mol per atom)

### Mg14CuCO16
Space group Pmm2 (No. 25), 32 atoms in the conventional cell
Cell: a = 8.437 Å, b = 8.615 Å, c = 4.123 Å
Mg ×1 at 0.5000 0.5000 0.0027; neighbours 6 O at 1.99–2.18 Å
Mg ×1 at 0.0000 0.0000 0.0029; neighbours 6 O at 2.01–2.07 Å
Mg ×2 at 0.2458 0.5000 0.5019; neighbours 6 O at 2.06–2.18 Å
Mg ×2 at 0.2374 0.0000 0.5050; neighbours 6 O at 2.00–2.29 Å
Mg ×2 at 0.0000 0.7509 0.5019; neighbours 6 O at 2.06–2.16 Å
Mg ×2 at 0.5000 0.7345 0.5046; neighbours 6 O at 2.02–2.36 Å
Mg ×4 at 0.2506 0.7549 0.0015; neighbours 6 O at 2.06–2.20 Å
Cu ×1 at 0.0000 0.5000 0.0020; neighbours 6 O at 2.04–2.23 Å
C ×1 at 0.5000 0.0000 0.0690; neighbours 1 O at 1.21 Å
O ×2 at 0.0000 0.7593 0.0020; neighbours 5 Mg at 2.06–2.12 Å, 1 Cu at 2.23 Å
O ×2 at 0.5000 0.7316 0.0018; neighbours 5 Mg at 1.99–2.11 Å
O ×4 at 0.2538 0.7534 0.5019; neighbours 6 Mg at 2.06–2.18 Å
O ×1 at 0.0000 0.5000 0.5020; neighbours 2 Cu at 2.06 Å, 4 Mg at 2.07–2.16 Å
O ×1 at 0.5000 0.5000 0.5023; neighbours 6 Mg at 2.02–2.15 Å
O ×1 at 0.0000 0.0000 0.5024; neighbours 6 Mg at 2.00–2.15 Å
O ×1 at 0.5000 0.0000 0.3621; neighbours 1 C at 1.21 Å, 4 Mg at 2.29–2.36 Å
O ×2 at 0.2412 0.5000 0.0020; neighbours 1 Cu at 2.04 Å, 5 Mg at 2.06–2.20 Å
O ×2 at 0.2381 0.0000 0.0014; neighbours 5 Mg at 2.01–2.11 Å
Volume 299.7 Å³ per formula unit, formation energy -1989 kcal/mol

### CuMnC4O12
Space group P2_1 (No. 4), 36 atoms in the conventional cell
Cell: a = 7.063 Å, b = 10.256 Å, c = 7.214 Å, β = 98.37 °
Mn ×2 at 0.9549 0.4993 0.6828; neighbours 4 O at 1.60–1.66 Å
Cu ×2 at 0.3340 0.9467 0.6700; neighbours 4 O at 1.85–2.42 Å
C ×2 at 0.1288 0.3431 0.2885; neighbours 2 O at 1.16 Å
C ×2 at 0.9533 0.6515 0.1754; neighbours 2 O at 1.16 Å
C ×2 at 0.4879 0.8926 0.0650; neighbours 2 O at 1.15–1.17 Å
C ×2 at 0.5624 0.1323 0.3897; neighbours 2 O at 1.16 Å
O ×2 at 0.2650 0.3295 0.3977; neighbours 1 C at 1.16 Å
O ×2 at 0.7950 0.6394 0.2014; neighbours 1 C at 1.17 Å, 1 Cu at 2.42 Å
O ×2 at 0.1243 0.4240 0.8114; neighbours 1 Mn at 1.60 Å
O ×2 at 0.8337 0.3937 0.5370; neighbours 1 Mn at 1.66 Å, 1 Cu at 1.85 Å
O ×2 at 0.9938 0.3587 0.1781; neighbours 1 C at 1.16 Å
O ×2 at 0.1102 0.6622 0.1496; neighbours 1 C at 1.16 Å
O ×2 at 0.1874 0.0650 0.1888; neighbours 1 Mn at 1.61 Å
O ×2 at 0.9574 0.1104 0.4365; neighbours 1 Mn at 1.61 Å
O ×2 at 0.4755 0.8493 0.2094; neighbours 1 C at 1.15 Å
O ×2 at 0.5815 0.1691 0.2416; neighbours 1 C at 1.16 Å
O ×2 at 0.5027 0.9372 0.9181; neighbours 1 C at 1.17 Å, 1 Cu at 2.00 Å
O ×2 at 0.5429 0.0958 0.5381; neighbours 1 C at 1.16 Å, 1 Cu at 2.41 Å
Volume 258.5 Å³ per formula unit, formation energy -499 kcal/mol

### CuCN2
Space group Cmcm (No. 63), 16 atoms in the conventional cell
Cell: a = 2.978 Å, b = 6.134 Å, c = 9.385 Å
Cu ×4 at 0.5000 0.0000 0.5000; neighbours 4 N at 2.01 Å
C ×4 at 0.0000 0.1143 0.2500; neighbours 2 N at 1.23 Å
N ×8 at 0.5000 0.3792 0.6194; neighbours 1 C at 1.23 Å, 2 Cu at 2.01 Å
Volume 42.9 Å³ per formula unit, formation energy 38 kcal/mol

### CuC4N4O8
Space group P2_1/c (No. 14), 34 atoms in the conventional cell
Cell: a = 5.596 Å, b = 8.681 Å, c = 11.098 Å, β = 100.32 °
Cu ×2 at 0.5000 0.0000 0.5000; neighbours 2 O at 1.69 Å
C ×4 at 0.4750 0.3233 0.6810; neighbours 2 O at 1.16 Å
C ×4 at 0.9570 0.1363 0.8356; neighbours 1 O at 1.19 Å, 2 N at 1.37 Å
N ×4 at 0.0785 0.2607 0.8942; neighbours 1 N at 1.31 Å, 1 C at 1.38 Å
N ×4 at 0.1157 0.1242 0.9449; neighbours 1 N at 1.31 Å, 1 C at 1.37 Å
O ×4 at 0.3240 0.2321 0.6834; neighbours 1 C at 1.16 Å
O ×4 at 0.6262 0.4136 0.6782; neighbours 1 C at 1.16 Å
O ×4 at 0.8181 0.0806 0.7535; neighbours 1 C at 1.19 Å
O ×4 at 0.6093 0.1664 0.4525; neighbours 1 Cu at 1.69 Å
Volume 265.2 Å³ per formula unit, formation energy -35 kcal/mol

### CuC4N2O10
Space group P1 (No. 1), 34 atoms in the conventional cell
Cell: a = 6.679 Å, b = 8.807 Å, c = 10.032 Å, α = 115.27 °, β = 94.45 °, γ = 101.79 °
Cu ×1 at 0.9997 0.9993 0.0002; neighbours 2 O at 1.86 Å
Cu ×1 at 0.4995 0.4987 0.9992; neighbours 2 O at 1.88 Å
C ×1 at 0.4952 0.1589 0.3511; neighbours 2 O at 1.19–1.36 Å, 1 C at 1.53 Å
C ×1 at 0.5050 0.8420 0.6496; neighbours 2 O at 1.19–1.36 Å, 1 C at 1.53 Å
C ×1 at 0.3513 0.0188 0.3769; neighbours 2 O at 1.19–1.36 Å, 1 C at 1.53 Å
C ×1 at 0.6498 0.9828 0.6253; neighbours 2 O at 1.19–1.36 Å, 1 C at 1.53 Å
C ×1 at 0.6369 0.2611 0.1204; neighbours 2 O at 1.19–1.37 Å, 1 C at 1.55 Å
C ×1 at 0.3625 0.7370 0.8786; neighbours 2 O at 1.19–1.37 Å, 1 C at 1.55 Å
C ×1 at 0.3983 0.2122 0.0643; neighbours 2 O at 1.24–1.25 Å, 1 C at 1.55 Å
C ×1 at 0.6011 0.7860 0.9352; neighbours 2 O at 1.24–1.25 Å, 1 C at 1.55 Å
N ×1 at 0.1120 0.5273 0.3382; neighbours 2 O at 1.19 Å
N ×1 at 0.8873 0.4736 0.6596; neighbours 2 O at 1.19 Å
N ×1 at 0.9179 0.0206 0.5070; neighbours 1 N at 1.23 Å, 1 O at 1.40 Å
N ×1 at 0.0841 0.9816 0.4961; neighbours 1 N at 1.23 Å, 1 O at 1.40 Å
O ×1 at 0.5155 0.3109 0.4176; neighbours 1 C at 1.19 Å
O ×1 at 0.4840 0.6900 0.5819; neighbours 1 C at 1.19 Å
O ×1 at 0.1717 0.4011 0.3149; neighbours 1 N at 1.19 Å
O ×1 at 0.8286 0.6005 0.6840; neighbours 1 N at 1.19 Å
O ×1 at 0.5935 0.0761 0.2382; neighbours 1 C at 1.36 Å, 1 O at 1.43 Å
O ×1 at 0.4067 0.9240 0.7628; neighbours 1 C at 1.36 Å, 1 O at 1.43 Å
O ×1 at 0.1978 0.0870 0.4402; neighbours 1 C at 1.36 Å, 1 N at 1.40 Å
O ×1 at 0.8041 0.9152 0.5627; neighbours 1 C at 1.36 Å, 1 N at 1.40 Å
O ×1 at 0.6279 0.1239 0.6553; neighbours 1 C at 1.19 Å
O ×1 at 0.3733 0.8779 0.3471; neighbours 1 C at 1.19 Å
O ×1 at 0.7556 0.3559 0.0884; neighbours 1 C at 1.19 Å
O ×1 at 0.2437 0.6411 0.9095; neighbours 1 C at 1.19 Å
O ×1 at 0.3406 0.3034 0.0114; neighbours 1 C at 1.24 Å, 1 Cu at 1.88 Å
O ×1 at 0.6585 0.6943 0.9875; neighbours 1 C at 1.24 Å, 1 Cu at 1.88 Å
O ×1 at 0.2856 0.0845 0.0721; neighbours 1 C at 1.25 Å, 1 Cu at 1.86 Å
O ×1 at 0.7139 0.9142 0.9282; neighbours 1 C at 1.25 Å, 1 Cu at 1.86 Å
O ×1 at 0.7296 0.2036 0.2102; neighbours 1 C at 1.37 Å, 1 O at 1.43 Å
O ×1 at 0.2702 0.7957 0.7897; neighbours 1 C at 1.37 Å, 1 O at 1.43 Å
O ×1 at 0.0033 0.5982 0.4199; neighbours 1 N at 1.20 Å
O ×1 at 0.9951 0.4025 0.5770; neighbours 1 N at 1.20 Å
Volume 256.6 Å³ per formula unit, formation energy -194 kcal/mol

### CuC4N2O10
Space group P-1 (No. 2), 34 atoms in the conventional cell
Cell: a = 7.486 Å, b = 7.730 Å, c = 9.490 Å, α = 76.71 °, β = 66.99 °, γ = 83.55 °
Cu ×1 at 0.0000 0.0000 0.0000; neighbours 2 O at 1.95 Å
Cu ×1 at 0.5000 0.5000 0.5000; neighbours 4 O at 1.82 Å
C ×2 at 0.8957 0.5023 0.1851; neighbours 2 O at 1.16 Å
C ×2 at 0.6552 0.7636 0.0077; neighbours 2 O at 1.16 Å
C ×2 at 0.2273 0.4553 0.4026; neighbours 2 O at 1.21–1.31 Å, 1 C at 1.53 Å
C ×2 at 0.2968 0.6462 0.3292; neighbours 2 O at 1.21–1.32 Å, 1 C at 1.53 Å
N ×2 at 0.9128 0.0035 0.3153; neighbours 2 O at 1.17–1.22 Å
N ×2 at 0.4894 0.1417 0.2493
O ×2 at 0.8065 0.3779 0.2625; neighbours 1 C at 1.16 Å
O ×2 at 0.8547 0.9603 0.2246; neighbours 1 N at 1.22 Å, 1 Cu at 1.95 Å
O ×2 at 0.9809 0.6271 0.1036; neighbours 1 C at 1.16 Å
O ×2 at 0.6221 0.6172 0.0192; neighbours 1 C at 1.16 Å
O ×2 at 0.3065 0.0906 0.0053; neighbours 1 C at 1.16 Å
O ×2 at 0.3111 0.3714 0.4985; neighbours 1 C at 1.31 Å, 1 Cu at 1.82 Å
O ×2 at 0.4438 0.6802 0.3613; neighbours 1 C at 1.32 Å, 1 Cu at 1.82 Å
O ×2 at 0.2277 0.7522 0.2483; neighbours 1 C at 1.21 Å
O ×2 at 0.1100 0.3892 0.3737; neighbours 1 C at 1.21 Å
O ×2 at 0.8398 0.9960 0.4504; neighbours 1 N at 1.17 Å
Volume 245.9 Å³ per formula unit, formation energy -221 kcal/mol